G3Fe5O12, G = La, Pr, Nd, Sm, Eu, Gd, Tb, Dy, Ho, Er, Tm and Lu, space group Ia-3d (No. 230) (computed, ±3 kJ/mol per atom)

compound	a (Å)	volume per formula unit (Å³)	formation energy (kJ/mol)
La3Fe5O12	12.702	256.2	-4898
Pr3Fe5O12	12.584	249.1	-4900
Nd3Fe5O12	12.544	246.7	-4914
Sm3Fe5O12	12.474	242.6	-4913
Eu3Fe5O12	12.449	241.2	-4652
Gd3Fe5O12	12.422	239.6	-4932
Tb3Fe5O12	12.383	237.3	-4952
Dy3Fe5O12	12.355	235.7	-4963
Ho3Fe5O12	12.327	234.1	-4975
Er3Fe5O12	12.301	232.7	-4988
Tm3Fe5O12	12.274	231.1	-4976
Lu3Fe5O12	12.227	228.5	-4957